## Crystal structures (calculated, ±0.03 eV/atom)

### LiAlSi3O8
Space group P-1 (No. 2), 26 atoms in the conventional cell
Cell: a = 7.016 Å, b = 7.213 Å, c = 7.495 Å, α = 115.65 °, β = 110.49 °, γ = 97.87 °
Li ×2 at 0.8802 0.7530 0.7060; neighbours 4 O at 2.05–2.16 Å
Al ×2 at 0.8025 0.1456 0.8415; neighbours 4 O at 1.73–1.76 Å
Si ×2 at 0.6328 0.2213 0.4639; neighbours 4 O at 1.59–1.65 Å
Si ×2 at 0.7596 0.8250 0.1851; neighbours 4 O at 1.60–1.63 Å
Si ×2 at 0.7106 0.4224 0.2192; neighbours 4 O at 1.60–1.64 Å
O ×2 at 0.7341 0.4314 0.4486; neighbours 2 Si at 1.64 Å, 1 Li at 2.06 Å
O ×2 at 0.6267 0.8725 0.6807; neighbours 1 Si at 1.61 Å, 1 Al at 1.76 Å, 1 Li at 2.07 Å
O ×2 at 0.0425 0.0984 0.8553; neighbours 1 Si at 1.60 Å, 1 Al at 1.74 Å, 1 Li at 2.16 Å
O ×2 at 0.7284 0.0354 0.3521; neighbours 2 Si at 1.60–1.62 Å
O ×2 at 0.8431 0.2808 0.1175; neighbours 1 Si at 1.60 Å, 1 Al at 1.75 Å, 1 Li at 2.05 Å
O ×2 at 0.8051 0.6760 0.2970; neighbours 2 Si at 1.61 Å
O ×2 at 0.5416 0.6829 0.9535; neighbours 2 Si at 1.60 Å
O ×2 at 0.7155 0.2939 0.7190; neighbours 1 Si at 1.59 Å, 1 Al at 1.73 Å
Volume 150.5 Å³ per formula unit, formation energy -3.172 eV/atom

---

### LiAlSiO4
Space group P6_222 (No. 180), 84 atoms in the conventional cell
Cell: a = 10.449 Å, c = 11.245 Å
Li ×6 at 0.5000 0.5000 0.0058; neighbours 4 O at 1.99–2.01 Å
Li ×3 at 0.5000 0.5000 0.3333; neighbours 4 O at 2.03 Å
Li ×3 at 0.0000 0.0000 0.8333; neighbours 4 O at 1.98 Å
Al ×6 at 0.0000 0.7499 0.1667; neighbours 4 O at 1.73–1.74 Å
Al ×6 at 0.4965 0.7483 0.1667; neighbours 4 O at 1.73 Å
Si ×6 at 0.5049 0.7524 0.6667; neighbours 4 O at 1.61 Å
Si ×6 at 0.0000 0.2479 0.6667; neighbours 4 O at 1.62 Å
O ×12 at 0.9050 0.6019 0.0720; neighbours 1 Si at 1.61 Å, 1 Al at 1.73 Å, 1 Li at 1.99 Å
O ×12 at 0.7069 0.1076 0.9309; neighbours 1 Si at 1.62 Å, 1 Al at 1.73 Å, 1 Li at 2.03 Å
O ×12 at 0.1999 0.5901 0.9165; neighbours 1 Si at 1.61 Å, 1 Al at 1.73 Å, 1 Li at 2.01 Å
O ×12 at 0.1125 0.1975 0.2411; neighbours 1 Si at 1.62 Å, 1 Al at 1.74 Å, 1 Li at 1.98 Å
Volume 88.6 Å³ per formula unit, formation energy -3.172 eV/atom

---

### LiAlSi3O8
Space group P-1 (No. 2), 26 atoms in the conventional cell
Cell: a = 7.323 Å, b = 7.642 Å, c = 7.971 Å, α = 61.47 °, β = 77.76 °, γ = 68.70 °
Li ×2 at 0.3512 0.9547 0.5740; neighbours 3 O at 1.80–2.04 Å
Al ×2 at 0.8432 0.8110 0.9815; neighbours 4 O at 1.70–1.85 Å
Si ×2 at 0.3139 0.5326 0.9806; neighbours 5 O at 1.57–1.79 Å, 1 Si at 2.65 Å
Si ×2 at 0.3867 0.6926 0.2652; neighbours 3 O at 1.58–1.81 Å, 1 Si at 2.34 Å
Si ×2 at 0.6665 0.6656 0.3849; neighbours 3 O at 1.57–1.65 Å, 1 Si at 2.34 Å
O ×2 at 0.1122 0.7566 0.9503; neighbours 1 O at 1.53 Å, 1 Si at 1.76 Å, 1 Al at 1.85 Å
O ×2 at 0.7673 0.6598 0.9190; neighbours 1 Si at 1.57 Å, 1 Al at 1.74 Å
O ×2 at 0.7370 0.0727 0.8571; neighbours 1 Si at 1.58 Å, 1 Al at 1.70 Å
O ×2 at 0.2255 0.7339 0.7732; neighbours 1 O at 1.53 Å, 1 Si at 1.68 Å, 1 Li at 2.04 Å
O ×2 at 0.8377 0.7142 0.2236; neighbours 1 Si at 1.60 Å, 1 Al at 1.70 Å
O ×2 at 0.5698 0.8279 0.4707; neighbours 1 Si at 1.57 Å, 2 Li at 1.80 Å
O ×2 at 0.2528 0.5714 0.4400; neighbours 2 Si at 1.61–1.65 Å
O ×2 at 0.4448 0.5682 0.1079; neighbours 3 Si at 1.70–1.81 Å
Volume 182.4 Å³ per formula unit, formation energy -2.472 eV/atom

---

### LiAlSiO4
Space group P6_222 (No. 180), 21 atoms in the conventional cell
Cell: a = 5.227 Å, c = 11.310 Å
Li ×3 at 0.0000 0.0000 0.5000; neighbours 4 O at 2.01 Å
Al ×3 at 0.5000 0.0000 0.0000; neighbours 4 O at 1.73 Å
Si ×3 at 0.5000 0.0000 0.5000; neighbours 4 O at 1.61 Å
O ×12 at 0.8064 0.6004 0.2445; neighbours 1 Si at 1.61 Å, 1 Al at 1.73 Å, 1 Li at 2.01 Å
Volume 89.2 Å³ per formula unit, formation energy -3.170 eV/atom

## Crystal structure (±3 kJ/mol per atom)

LiAlSiO4
Space group P6_222 (No. 180), 21 atoms in the conventional cell
Cell: a = 5.285 Å, c = 10.967 Å
Li ×3; neighbours 4 O at 2.04 Å
Al ×3; neighbours 4 O at 1.73 Å
Si ×3; neighbours 4 O at 1.62 Å
O ×12; neighbours 1 Si at 1.62 Å, 1 Al at 1.73 Å, 1 Li at 2.04 Å
Volume 88.4 Å³ per formula unit, formation energy -2133 kJ/mol
Same arrangement of atoms: LiCoSiO4, LiAlVO4